# Crystal structures (calculated, from a machine-learned potential, ±0.05 eV/atom)

### BaCu3YSe4
Space group P-43m (No. 215), 9 atoms in the conventional cell
Cell: a = 6.400 Å
Ba ×1 at 0.0000 0.0000 0.0000
Y ×1 at 0.5000 0.5000 0.5000
Cu ×3 at 0.5000 0.0000 0.5000
Se ×4 at 0.7321 0.7321 0.7321
Volume 262.2 Å³ per formula unit, formation energy −0.951 eV/atom

---

### BaCuYSe3
Space group Cmcm (No. 63), 24 atoms in the conventional cell
Cell: a = 4.141 Å, b = 13.852 Å, c = 10.538 Å
Ba ×4 at 0.0000 0.2474 0.2500
Y ×4 at 0.0000 0.5000 0.5000
Cu ×4 at 0.5000 0.4677 0.2500
Se ×8 at 0.5000 0.3646 0.4403
Se ×4 at 0.5000 0.0697 0.2500
Volume 151.1 Å³ per formula unit, formation energy −1.896 eV/atom

---

### Ba8CuSi16
Space group P1 (No. 1), 25 atoms in the conventional cell
Cell: a = 6.652 Å, b = 9.347 Å, c = 11.248 Å, α = 91.13 °, β = 90.45 °, γ = 91.45 °
Ba ×1 at 0.7233 0.9947 0.3005
Ba ×1 at 0.2310 0.5008 0.7946
Ba ×1 at 0.2264 0.0212 0.6903
Ba ×1 at 0.7269 0.4937 0.1913
Ba ×1 at 0.7108 0.1938 0.8900
Ba ×1 at 0.2233 0.3562 0.4042
Ba ×1 at 0.2674 0.7397 0.0719
Ba ×1 at 0.7343 0.6450 0.5905
Cu ×1 at 0.0035 0.9944 0.0240
Si ×1 at 0.7345 0.6119 0.9082
Si ×1 at 0.2343 0.9136 0.4064
Si ×1 at 0.2100 0.4064 0.0861
Si ×1 at 0.9025 0.2990 0.6266
Si ×1 at 0.7326 0.8266 0.0343
Si ×1 at 0.2301 0.6993 0.5408
Si ×1 at 0.2234 0.1886 0.9632
Si ×1 at 0.7234 0.3181 0.4471
Si ×1 at 0.9330 0.8203 0.8517
Si ×1 at 0.0496 0.6954 0.3545
Si ×1 at 0.4277 0.2143 0.1411
Si ×1 at 0.5464 0.3059 0.6274
Si ×1 at 0.2168 0.0250 0.2117
Si ×1 at 0.0046 0.2105 0.1456
Si ×1 at 0.5721 0.8283 0.8405
Si ×1 at 0.4123 0.6973 0.3574
Volume 699.0 Å³ per formula unit, formation energy −0.271 eV/atom